Relaxed crystal structures (calculated, ±0.05 eV/atom)

CaMg2La
Space group Fm-3m (No. 225), 16 atoms in the conventional cell
Cell: a = 7.916 Å
Ca ×4 at 0.5000 0.0000 0.5000; neighbours 8 Mg at 3.43 Å, 6 La at 3.96 Å
La ×4 at 0.5000 0.5000 0.5000; neighbours 8 Mg at 3.43 Å, 6 Ca at 3.96 Å
Mg ×8 at 0.2500 0.7500 0.2500; neighbours 4 Ca at 3.43 Å, 4 La at 3.43 Å
Volume 124.0 Å³ per formula unit, formation energy -0.127 eV/atom

---

CaMgLaTaO6
Space group Pc (No. 7), 20 atoms in the conventional cell
Cell: a = 5.519 Å, b = 5.631 Å, c = 9.590 Å, β = 125.03 °
Ca ×2 at 0.7620 0.7969 0.2511; neighbours 8 O at 2.36–2.78 Å
La ×2 at 0.2399 0.2915 0.2487; neighbours 12 O at 2.38–3.41 Å
Mg ×2 at 0.9996 0.2494 0.5003; neighbours 6 O at 2.06–2.10 Å
Ta ×2 at 0.4985 0.7531 0.4987; neighbours 6 O at 1.97–1.99 Å
O ×2 at 0.6614 0.7783 0.7442; neighbours 1 Ta at 1.99 Å, 1 Mg at 2.07 Å, 2 La at 2.38–3.19 Å, 1 Ca at 2.45 Å
O ×2 at 0.2513 0.0361 0.4540; neighbours 1 Ta at 1.98 Å, 1 Mg at 2.07 Å, 2 La at 2.41–3.41 Å, 2 Ca at 2.62–2.78 Å
O ×2 at 0.8281 0.0448 0.0431; neighbours 1 Ta at 1.97 Å, 1 Mg at 2.06 Å, 2 La at 2.42–3.40 Å, 2 Ca at 2.63–2.76 Å
O ×2 at 0.1669 0.5517 0.4553; neighbours 1 Ta at 1.98 Å, 1 Mg at 2.10 Å, 1 Ca at 2.39 Å, 2 La at 2.67–2.75 Å
O ×2 at 0.7462 0.5351 0.0486; neighbours 1 Ta at 1.99 Å, 1 Mg at 2.09 Å, 1 Ca at 2.40 Å, 2 La at 2.64–2.79 Å
O ×2 at 0.3462 0.2734 0.7560; neighbours 1 Ta at 1.97 Å, 1 Mg at 2.07 Å, 1 Ca at 2.36 Å, 2 La at 2.51–3.23 Å
Volume 122.0 Å³ per formula unit, formation energy -3.454 eV/atom

---

Ca2MgLa2Ti3O12
Space group P2_1 (No. 4), 40 atoms in the conventional cell
Cell: a = 5.496 Å, b = 5.448 Å, c = 15.459 Å, β = 90.10 °
Ca ×2 at 0.7932 0.0098 0.3785; neighbours 10 O at 2.36–3.14 Å
Ca ×2 at 0.2887 0.4991 0.3784; neighbours 9 O at 2.31–3.09 Å
La ×2 at 0.7806 0.0110 0.8815; neighbours 12 O at 2.32–3.40 Å
La ×2 at 0.2800 0.4902 0.8815; neighbours 12 O at 2.32–3.38 Å
Mg ×2 at 0.7499 0.4993 0.9999; neighbours 6 O at 1.97–2.13 Å
Ti ×2 at 0.2541 0.0178 0.4982; neighbours 6 O at 1.88–2.09 Å
Ti ×2 at 0.7447 0.5125 0.7435; neighbours 6 O at 1.89–2.06 Å
Ti ×2 at 0.7515 0.5059 0.2549; neighbours 6 O at 1.89–2.03 Å
O ×2 at 0.2690 0.0738 0.6217; neighbours 2 Ti at 1.94 Å, 4 Ca at 2.40–3.09 Å
O ×2 at 0.2597 0.0652 0.1355; neighbours 1 Ti at 1.89 Å, 1 Mg at 2.12 Å, 4 La at 2.45–3.04 Å
O ×2 at 0.5322 0.2133 0.7644; neighbours 2 Ti at 1.95–2.03 Å, 2 La at 2.52–2.74 Å, 1 Ca at 2.68 Å
O ×2 at 0.5396 0.2099 0.9826; neighbours 2 Mg at 1.97 Å, 4 La at 2.32–3.20 Å
O ×2 at 0.5355 0.2101 0.2757; neighbours 2 Ti at 1.90–2.03 Å, 2 Ca at 2.39–2.62 Å, 2 La at 2.89–3.40 Å
O ×2 at 0.5380 0.2041 0.4804; neighbours 2 Ti at 1.88–2.08 Å, 3 Ca at 2.36–2.63 Å
O ×2 at 0.0333 0.2777 0.7648; neighbours 2 Ti at 1.92–2.06 Å, 2 La at 2.53–2.70 Å, 1 Ca at 2.72 Å
O ×2 at 0.0396 0.2882 0.9824; neighbours 2 Mg at 1.97 Å, 4 La at 2.32–3.19 Å
O ×2 at 0.0367 0.2817 0.2758; neighbours 2 Ti at 1.92–2.01 Å, 2 Ca at 2.41–2.55 Å, 2 La at 2.91–3.38 Å
O ×2 at 0.0411 0.2827 0.4801; neighbours 2 Ti at 1.88–2.09 Å, 3 Ca at 2.39–2.67 Å
O ×2 at 0.7717 0.4180 0.6217; neighbours 2 Ti at 1.94–1.96 Å, 3 Ca at 2.31–3.14 Å
O ×2 at 0.7599 0.4297 0.1354; neighbours 1 Ti at 1.89 Å, 1 Mg at 2.13 Å, 4 La at 2.42–3.07 Å
Volume 231.5 Å³ per formula unit, formation energy -3.509 eV/atom

---

Ca2MgLa2Ti3O12
Space group P1 (No. 1), 20 atoms in the conventional cell
Cell: a = 5.452 Å, b = 5.510 Å, c = 7.727 Å, α = 89.88 °, β = 89.90 °, γ = 89.85 °
Ca ×1 at 0.4952 0.5378 0.7579; neighbours 9 O at 2.34–3.08 Å
Ca ×1 at 0.9918 0.9572 0.2403; neighbours 10 O at 2.36–3.13 Å
La ×1 at 0.0102 0.0362 0.7612; neighbours 12 O at 2.38–3.33 Å
La ×1 at 0.5051 0.4724 0.2391; neighbours 12 O at 2.38–3.29 Å
Mg ×1 at 0.0001 0.5005 0.9995; neighbours 6 O at 2.02–2.07 Å
Ti ×1 at 0.5104 0.0011 0.4981; neighbours 6 O at 1.89–2.03 Å
Ti ×1 at 0.0097 0.5064 0.5028; neighbours 6 O at 1.89–2.09 Å
Ti ×1 at 0.5005 0.9991 0.0012; neighbours 6 O at 1.91–2.01 Å
O ×1 at 0.5675 0.9826 0.7454; neighbours 2 Ti at 1.94–2.01 Å, 2 La at 2.44–3.05 Å, 2 Ca at 2.49–3.08 Å
O ×1 at 0.9201 0.4820 0.7387; neighbours 1 Ti at 1.89 Å, 1 Mg at 2.07 Å, 1 Ca at 2.34 Å, 2 La at 2.51–3.10 Å
O ×1 at 0.4201 0.0123 0.2543; neighbours 2 Ti at 1.95–2.01 Å, 2 Ca at 2.36–3.13 Å, 2 La at 2.58–3.01 Å
O ×1 at 0.0662 0.5180 0.2609; neighbours 1 Ti at 1.89 Å, 1 Mg at 2.06 Å, 2 La at 2.41–3.08 Å, 2 Ca at 2.46–3.12 Å
O ×1 at 0.2236 0.7917 0.9668; neighbours 1 Ti at 1.92 Å, 1 Mg at 2.03 Å, 2 La at 2.38–3.14 Å, 2 Ca at 2.60–2.62 Å
O ×1 at 0.2866 0.2858 0.5407; neighbours 2 Ti at 1.96–2.01 Å, 1 Ca at 2.46 Å, 2 La at 2.66–2.81 Å
O ×1 at 0.7813 0.2083 0.4577; neighbours 2 Ti at 1.89–2.09 Å, 1 Ca at 2.46 Å, 2 La at 2.69–2.82 Å
O ×1 at 0.7083 0.7224 0.0335; neighbours 1 Ti at 1.91 Å, 1 Mg at 2.02 Å, 2 La at 2.38–3.18 Å, 2 Ca at 2.58–2.63 Å
O ×1 at 0.7793 0.2034 0.0403; neighbours 1 Ti at 1.92 Å, 1 Mg at 2.06 Å, 1 Ca at 2.36 Å, 2 La at 2.60–2.66 Å
O ×1 at 0.7113 0.7179 0.4622; neighbours 2 Ti at 1.92–2.02 Å, 2 La at 2.47–3.33 Å, 2 Ca at 2.65–2.75 Å
O ×1 at 0.2153 0.7842 0.5397; neighbours 2 Ti at 1.92–2.03 Å, 2 La at 2.47–3.29 Å, 2 Ca at 2.65–2.78 Å
O ×1 at 0.2974 0.2805 0.9597; neighbours 1 Ti at 1.93 Å, 1 Mg at 2.04 Å, 1 Ca at 2.37 Å, 2 La at 2.58–2.66 Å
Volume 232.1 Å³ per formula unit, formation energy -3.519 eV/atom

---

CaLaMnMoO6
Space group Pc (No. 7), 20 atoms in the conventional cell
Cell: a = 5.521 Å, b = 5.677 Å, c = 9.599 Å, β = 124.28 °
Ca ×2 at 0.2334 0.3062 0.7454; neighbours 8 O at 2.33–2.81 Å
La ×2 at 0.7629 0.8020 0.7549; neighbours 10 O at 2.36–3.36 Å
Mn ×2 at 0.0003 0.2521 0.9998; neighbours 6 O at 2.10–2.22 Å
Mo ×2 at 0.5015 0.7479 0.0011; neighbours 6 O at 1.90–2.01 Å
O ×2 at 0.3460 0.2860 0.2563; neighbours 1 Mo at 2.01 Å, 1 Mn at 2.11 Å, 2 La at 2.36–3.25 Å, 1 Ca at 2.38 Å
O ×2 at 0.7323 0.5269 0.5484; neighbours 1 Mo at 1.90 Å, 1 Mn at 2.18 Å, 1 La at 2.45 Å, 2 Ca at 2.63–2.81 Å
O ×2 at 0.1608 0.5553 0.9519; neighbours 1 Mo at 1.99 Å, 1 Mn at 2.10 Å, 1 La at 2.38 Å, 2 Ca at 2.64–2.73 Å
O ×2 at 0.8457 0.0576 0.5506; neighbours 1 Mo at 2.01 Å, 1 Mn at 2.13 Å, 1 Ca at 2.36 Å, 2 La at 2.68–2.73 Å
O ×2 at 0.2738 0.0299 0.9489; neighbours 1 Mo at 1.92 Å, 1 Mn at 2.22 Å, 1 Ca at 2.42 Å, 2 La at 2.68–2.81 Å
O ×2 at 0.6432 0.7797 0.2428; neighbours 1 Mo at 1.99 Å, 1 Mn at 2.13 Å, 1 Ca at 2.33 Å, 2 La at 2.45–3.36 Å
Volume 124.3 Å³ per formula unit, formation energy -2.802 eV/atom

---

NaCa2La7Mn10O30
Space group P1 (No. 1), 100 atoms in the conventional cell
Cell: a = 5.399 Å, b = 5.401 Å, c = 44.490 Å, α = 90.00 °, β = 93.43 °, γ = 119.43 °
Na: neighbours 11 to 12 O at 2.38–3.04 Å
Ca: neighbours 12 O at 2.38–3.11 Å
La: neighbours 12 O at 2.41–3.19 Å
Mn: neighbours 6 O at 1.88–2.06 Å
O: neighbours 2 Mn at 1.88–2.06 Å, 1 to 4 La at 2.41–3.19 Å, 0 to 2 Ca at 2.38–3.11 Å, 0 to 2 Na at 2.38–3.04 Å
Volume 563.6 Å³ per formula unit, formation energy -2.793 eV/atom

---

CaLaMnNbO6
Space group Pc (No. 7), 20 atoms in the conventional cell
Cell: a = 5.554 Å, b = 5.748 Å, c = 9.666 Å, β = 124.86 °
Ca ×2 at 0.2659 0.1953 0.7018; neighbours 8 O at 2.34–2.84 Å
La ×2 at 0.7365 0.6980 0.6979; neighbours 9 O at 2.37–3.28 Å
Mn ×2 at 0.4988 0.2487 0.4503; neighbours 6 O at 2.14–2.19 Å
Nb ×2 at 0.9981 0.7546 0.4483; neighbours 6 O at 1.97–2.01 Å
O ×2 at 0.2408 0.4661 0.5057; neighbours 1 Nb at 2.01 Å, 1 Mn at 2.19 Å, 1 Ca at 2.39 Å, 2 La at 2.64–2.84 Å
O ×2 at 0.7546 0.9640 0.8955; neighbours 1 Nb at 1.98 Å, 1 Mn at 2.16 Å, 1 La at 2.40 Å, 2 Ca at 2.61–2.84 Å
O ×2 at 0.3348 0.9451 0.4984; neighbours 1 Nb at 1.97 Å, 1 Mn at 2.14 Å, 1 La at 2.41 Å, 2 Ca at 2.63–2.79 Å
O ×2 at 0.6623 0.4372 0.9018; neighbours 1 Nb at 1.98 Å, 1 Mn at 2.19 Å, 1 Ca at 2.38 Å, 2 La at 2.69–2.76 Å
O ×2 at 0.1445 0.7889 0.6893; neighbours 1 Nb at 1.99 Å, 1 Mn at 2.15 Å, 2 La at 2.37–3.28 Å, 1 Ca at 2.42 Å
O ×2 at 0.8637 0.7180 0.2111; neighbours 1 Nb at 1.98 Å, 1 Mn at 2.16 Å, 1 Ca at 2.34 Å, 1 La at 2.48 Å
Volume 126.6 Å³ per formula unit, formation energy -3.150 eV/atom

---

Ca2LaNdMn4O12
Space group Pm (No. 6), 20 atoms in the conventional cell
Cell: a = 5.367 Å, b = 7.586 Å, c = 5.386 Å, β = 90.05 °
Ca ×1 at 0.4935 0.5000 0.4628; neighbours 10 O at 2.36–3.04 Å
Ca ×1 at 0.9933 0.0000 0.0353; neighbours 10 O at 2.36–3.03 Å
La ×1 at 0.5059 0.0000 0.5266; neighbours 12 O at 2.41–3.16 Å
Nd ×1 at 0.0056 0.5000 0.9669; neighbours 12 O at 2.35–3.12 Å
Mn ×2 at 1.0000 0.2519 0.4993; neighbours 6 O at 1.92–1.95 Å
Mn ×2 at 0.5006 0.7488 0.0002; neighbours 6 O at 1.92–1.94 Å
O ×2 at 0.7864 0.2143 0.7862; neighbours 2 Mn at 1.94 Å, 1 Ca at 2.38 Å, 1 La at 2.62 Å, 1 Nd at 2.65 Å
O ×2 at 0.7187 0.7790 0.2814; neighbours 2 Mn at 1.93 Å, 1 La at 2.42 Å, 2 Ca at 2.60–2.63 Å, 1 Nd at 3.12 Å
O ×2 at 0.2171 0.7120 0.2165; neighbours 2 Mn at 1.94 Å, 1 Nd at 2.38 Å, 2 Ca at 2.56–2.68 Å, 1 La at 3.16 Å
O ×2 at 0.2836 0.2885 0.7168; neighbours 2 Mn at 1.94 Å, 1 Ca at 2.39 Å, 1 Nd at 2.57 Å, 1 La at 2.70 Å
O ×1 at 0.9293 0.5000 0.5179; neighbours 2 Mn at 1.92 Å, 2 Ca at 2.36–3.04 Å, 2 Nd at 2.45–3.00 Å
O ×1 at 0.5698 0.5000 0.0100; neighbours 2 Mn at 1.92 Å, 2 Nd at 2.35–3.04 Å, 2 Ca at 2.47–2.97 Å
O ×1 at 0.0588 0.0000 0.4841; neighbours 2 Mn at 1.94 Å, 2 La at 2.41–2.98 Å, 2 Ca at 2.44–2.99 Å
O ×1 at 0.4310 0.0000 0.9952; neighbours 2 Mn at 1.94 Å, 2 Ca at 2.36–3.03 Å, 2 La at 2.56–2.89 Å
Volume 219.3 Å³ per formula unit, formation energy -2.792 eV/atom